## Relaxed crystal structure (calculated, machine-learned potential, ±0.03 eV/atom)

Li3Cr3FeO8
Space group R-3m (No. 166), 45 atoms in the conventional cell
Cell: a = 5.749 Å, c = 14.312 Å
Li ×9 at 0.8333 0.1667 0.1667; neighbours 6 O at 2.11 Å
Cr ×9 at 0.5000 0.5000 0.0000; neighbours 6 O at 1.98 Å
Fe ×3 at 0.0000 0.0000 0.0000; neighbours 6 O at 1.89 Å
O ×6 at 0.6667 0.3333 0.0753; neighbours 3 Cr at 1.98 Å, 3 Li at 2.11 Å
O ×18 at 0.1593 0.8407 0.0720; neighbours 1 Fe at 1.89 Å, 2 Cr at 1.99 Å, 2 Li at 2.12 Å
Volume 136.5 Å³ per formula unit, formation energy -2.182 eV/atom

## Relaxed crystal structures (±3 kJ/mol per atom)

Li3Cr2Fe3O10
Space group P-1 (No. 2), 18 atoms in the conventional cell
Cell: a = 5.022 Å, b = 5.064 Å, c = 7.616 Å, α = 72.76 °, β = 72.49 °, γ = 78.13 °
Li ×2 at 0.5079 0.7777 0.4019
Li ×1 at 0.0000 0.5000 0.5000
Cr ×2 at 0.0252 0.8940 0.6869
Fe ×1 at 0.5000 0.0000 0.0000
Fe ×2 at 0.0307 0.6831 0.1038
O ×2 at 0.2340 0.9571 0.8558
O ×2 at 0.7879 0.8865 0.5221
O ×2 at 0.7850 0.6807 0.9365
O ×2 at 0.2485 0.7983 0.2359
O ×2 at 0.2012 0.5496 0.6641
Volume 175.0 Å³ per formula unit, formation energy -3366 kJ/mol

Li4CrFe3O8
Space group P2/m (No. 10), 16 atoms in the conventional cell
Cell: a = 5.063 Å, b = 5.845 Å, c = 5.081 Å, β = 109.42 °
Li ×2 at 0.5000 0.2482 0.5000
Li ×1 at 0.0000 0.0000 0.5000
Li ×1 at 0.0000 0.5000 0.5000
Cr ×1 at 0.5000 0.0000 0.0000
Fe ×1 at 0.5000 0.5000 0.0000
Fe ×2 at 0.0000 0.2494 0.0000
O ×4 at 0.2589 0.2470 0.7714
O ×2 at 0.2472 0.0000 0.2282
O ×2 at 0.2427 0.5000 0.2312
Volume 141.8 Å³ per formula unit, formation energy -3200 kJ/mol

LiCrFe4O8
Space group C2/m (No. 12), 28 atoms in the conventional cell
Cell: a = 10.054 Å, b = 5.871 Å, c = 5.844 Å, β = 125.02 °
Li ×2 at 0.0000 0.0000 0.5000
Cr ×2 at 0.0000 0.0000 0.0000
Fe ×4 at 0.3780 0.0000 0.1163
Fe ×4 at 0.7500 0.7500 0.5000
O ×4 at 0.7576 0.0000 0.7491
O ×4 at 0.7516 0.0000 0.2724
O ×8 at 0.4914 0.7382 0.7526
Volume 141.2 Å³ per formula unit, formation energy -2574 kJ/mol